# CaMg6RO8 (P4/mmm), R = Ti, V, Co and Zn (calculated, from a machine-learned potential, ±0.03 eV per atom)

compound	a (Å)	c (Å)	volume per formula unit (Å³)	R–O distance (Å)	formation energy (eV per formula unit)
CaMg6TiO8	4.330	8.634	161.9	2.09	-46.87
CaMg6VO8	4.310	8.599	159.7	2.07	-46.83
CaMg6CoO8	4.316	8.512	158.6	2.02	-45.29
CaMg6ZnO8	4.321	8.504	158.8	2.01	-46.28

# Mg6CdTO8 (P4/mmm), T = Ti, Cr, Ni and Zn (±0.7 kcal/mol per atom)

| compound | a (Å) | c (Å) | T–O distance (Å) | energy of formation (kcal/mol) |
| --- | --- | --- | --- | --- |
| Mg6CdTiO8 | 4.311 | 8.633 | 2.16 | -1000 |
| Mg6CdCrO8 | 4.332 | 8.480 | 2.13 | -974 |
| Mg6CdNiO8 | 4.280 | 8.510 | 2.12 | -959 |
| Mg6CdZnO8 | 4.292 | 8.542 | 2.15 | -982 |

# MMg6CoO8 (P4/mmm), M = Li, Na, K and Rb

LiMg6CoO8: a 4.132 Å; c 8.397 Å; volume per formula unit 143.3 Å³; M–O distance 2.07 Å; formation energy -999 kcal/mol. NaMg6CoO8: a 4.191 Å; c 8.484 Å; volume per formula unit 149.0 Å³; M–O distance 2.10 Å; formation energy -965 kcal/mol. KMg6CoO8: a 4.312 Å; c 8.702 Å; volume per formula unit 161.8 Å³; M–O distance 2.16 Å; formation energy -879 kcal/mol. RbMg6CoO8: a 4.372 Å; c 8.841 Å; volume per formula unit 169.0 Å³; M–O distance 2.19 Å; formation energy -836 kcal/mol.

# Mg6CrQ (Amm2), Q = Fe, Ni, Cu and Zn (±1.2 kcal/mol per atom)

compound  a (Å)  b (Å)  c (Å)   volume per formula unit (Å³)  energy of formation (kcal/mol)
Mg6CrFe   4.877  6.095  10.579  157.2                         48
Mg6CrNi   4.800  6.077  10.456  152.5                         30
Mg6CrCu   4.848  6.141  10.560  157.2                         30
Mg6CrZn   4.915  6.159  10.701  162.0                         23